Crystal structure (calculated, ±5 kJ/mol per atom)

### HoH9C5N2O8
Space group C222_1 (No. 20), 100 atoms in the conventional cell
Cell: a = 6.608 Å, b = 18.393 Å, c = 8.390 Å
Ho ×4 at 0.0000 0.6432 0.2500; neighbours 8 O at 2.28–2.39 Å
H ×4 at 0.5000 0.6865 0.2500; neighbours 1 C at 1.10 Å
H ×4 at 0.0000 0.8479 0.2500; neighbours 1 C at 1.09 Å
H ×8 at 0.2145 0.7884 0.0571; neighbours 1 C at 1.10 Å
H ×4 at 0.2413 0.5000 0.5000; neighbours 1 C at 1.10 Å
H ×8 at 0.1593 0.9948 0.3265; neighbours 1 N at 1.02 Å
H ×8 at 0.2380 0.9092 0.3982; neighbours 1 N at 1.02 Å
C ×4 at 0.5000 0.6269 0.2500; neighbours 1 H at 1.10 Å, 2 O at 1.26 Å
C ×4 at 0.0000 0.9069 0.2500; neighbours 1 H at 1.09 Å, 2 N at 1.31 Å
C ×8 at 0.2362 0.7430 0.9736; neighbours 1 H at 1.10 Å, 2 O at 1.25 Å
C ×4 at 0.0750 0.5000 0.5000; neighbours 1 H at 1.10 Å, 2 O at 1.25 Å
N ×8 at 0.1410 0.9399 0.3325; neighbours 2 H at 1.02 Å, 1 C at 1.31 Å
O ×8 at 0.9843 0.5505 0.4301; neighbours 1 C at 1.25 Å, 1 Ho at 2.28 Å
O ×8 at 0.3348 0.5951 0.2743; neighbours 1 C at 1.26 Å, 1 Ho at 2.39 Å
O ×8 at 0.1795 0.7441 0.3426; neighbours 1 C at 1.25 Å, 1 Ho at 2.34 Å
O ×8 at 0.1757 0.6815 0.0166; neighbours 1 C at 1.25 Å, 1 Ho at 2.38 Å
Volume 254.9 Å³ per formula unit, formation energy -2649 kJ/mol

Crystal structure (±0.05 eV/atom)

### Ho12Mn5C15
Space group P-62m (No. 189), 32 atoms in the conventional cell
Cell: a = 10.379 Å, c = 4.979 Å
Ho ×3 at 0.7944 0.7944 0.5000; neighbours 4 C at 2.49 Å, 4 Mn at 3.14 Å, 9 Ho at 3.41–3.87 Å
Ho ×6 at 0.8134 0.2692 0.0000; neighbours 6 C at 2.33–2.80 Å, 4 Mn at 2.99–4.25 Å, 9 Ho at 3.35–3.69 Å
Ho ×3 at 0.4307 0.4307 0.5000; neighbours 8 C at 2.50–2.71 Å, 4 Mn at 3.08–3.82 Å, 11 Ho at 3.65–3.87 Å
Mn ×3 at 0.1514 0.1514 0.0000; neighbours 3 C at 1.82–1.92 Å, 2 Mn at 2.72 Å, 10 Ho at 2.99–4.25 Å
Mn ×2 at 0.6667 0.3333 0.5000; neighbours 3 C at 1.79 Å, 9 Ho at 3.08–3.16 Å
C ×3 at 0.3263 0.3263 0.0000; neighbours 1 C at 1.35 Å, 1 Mn at 1.82 Å, 4 Ho at 2.42–2.71 Å
C ×3 at 0.7934 0.7934 0.0000; neighbours 2 Mn at 1.92 Å, 4 Ho at 2.33–2.49 Å
C ×3 at 0.4563 0.4563 0.0000; neighbours 1 C at 1.35 Å, 6 Ho at 2.50–2.80 Å
C ×6 at 0.8057 0.2797 0.5000; neighbours 1 Mn at 1.79 Å, 5 Ho at 2.49–2.71 Å
Volume 464.5 Å³ per formula unit, formation energy -0.453 eV/atom

Crystal structures (±5 kJ/mol per atom)

Ho2Mn17C3
Space group P6_3/mmc (No. 194), 44 atoms in the conventional cell
Cell: a = 8.649 Å, c = 8.467 Å
Ho ×2 at 0.6667 0.3333 0.7500; neighbours 3 C at 2.53 Å, 20 Mn at 3.03–3.27 Å
Ho ×2 at 0.0000 0.0000 0.7500; neighbours 3 C at 2.47 Å, 18 Mn at 3.10–3.42 Å, 2 Ho at 4.23 Å
Mn ×12 at 0.0555 0.6728 0.7500; neighbours 1 C at 1.89 Å, 10 Mn at 2.35–2.71 Å, 2 Ho at 3.10–3.17 Å
Mn ×4 at 0.6667 0.3333 0.1084; neighbours 13 Mn at 2.40–2.71 Å, 1 Ho at 3.03 Å
Mn ×12 at 0.3372 0.1686 0.5227; neighbours 1 C at 1.93 Å, 9 Mn at 2.49–2.71 Å, 3 Ho at 3.13–3.42 Å
Mn ×6 at 0.0000 0.5000 0.5000; neighbours 10 Mn at 2.49–2.66 Å, 2 Ho at 3.27 Å
C ×6 at 0.3295 0.1648 0.7500; neighbours 4 Mn at 1.89–1.93 Å, 2 Ho at 2.47–2.53 Å
Volume 274.2 Å³ per formula unit, formation energy −256 kJ/mol
Same arrangement of atoms: Er2Mn17C3, Dy2Fe17C3, Lu2Mn17C3, Tm2Mn17C3

Ho10Mn13C18
Space group I-43m (No. 217), 82 atoms in the conventional cell
Cell: a = 10.023 Å
Ho ×12 at 0.0000 0.5000 0.2500; neighbours 8 C at 2.44–2.60 Å, 8 Mn at 3.09–4.16 Å, 8 Ho at 3.54–3.62 Å
Ho ×8 at 0.2936 0.2936 0.2936; neighbours 6 C at 2.56–2.61 Å, 10 Mn at 3.08–3.58 Å, 6 Ho at 3.62 Å
Mn ×2 at 0.5000 0.5000 0.5000; neighbours 12 Mn at 2.80 Å, 4 Ho at 3.58 Å
Mn ×24 at 0.0777 0.2570 0.0777; neighbours 3 C at 1.87–2.07 Å, 4 Mn at 2.20–2.80 Å, 7 Ho at 3.08–4.16 Å
C ×24 at 0.2600 0.0377 0.2600; neighbours 2 Mn at 1.87 Å, 4 Ho at 2.44–2.61 Å
C ×12 at 0.0000 0.4315 0.0000; neighbours 1 C at 1.37 Å, 2 Mn at 2.07 Å, 4 Ho at 2.60 Å
Volume 503.5 Å³ per formula unit, formation energy −1436 kJ/mol
Same arrangement of atoms: Y10Mn13C18, Tm10Mn13C18, Lu10Mn13C18, Tb10Mn13C18

Ho4Ni13C4
Space group Cmmm (No. 65), 42 atoms in the conventional cell
Cell: a = 11.690 Å, b = 11.939 Å, c = 3.837 Å
Ho ×4 at 0.8488 0.0000 0.0000; neighbours 11 Ni at 2.63–3.20 Å, 4 C at 2.70 Å, 7 Ho at 3.53–4.65 Å
Ho ×4 at 0.0000 0.6872 0.0000; neighbours 14 Ni at 2.66–3.02 Å, 7 Ho at 3.84–4.65 Å
Ni ×2 at 0.0000 0.5000 0.5000; neighbours 8 Ni at 2.40–2.50 Å, 4 Ho at 2.95 Å
Ni ×8 at 0.8925 0.1773 0.5000; neighbours 2 C at 1.88–1.91 Å, 5 Ni at 2.51–2.71 Å, 4 Ho at 2.81–2.90 Å
Ni ×4 at 0.2500 0.7500 0.0000; neighbours 2 C at 1.92 Å, 8 Ni at 2.68 Å, 4 Ho at 3.02–3.20 Å
Ni ×8 at 0.6827 0.1082 0.5000; neighbours 1 C at 1.87 Å, 8 Ni at 2.41–2.71 Å, 4 Ho at 3.02 Å
Ni ×4 at 0.6239 0.0000 0.0000; neighbours 7 Ni at 2.40–2.90 Å, 3 Ho at 2.63–2.66 Å
C ×4 at 0.0000 0.0568 0.5000; neighbours 1 C at 1.36 Å, 2 Ni at 1.91 Å, 4 Ho at 2.70 Å
C ×4 at 0.2500 0.7500 0.5000; neighbours 6 Ni at 1.87–1.92 Å
Volume 267.8 Å³ per formula unit, formation energy −705 kJ/mol

Ho9CSb5O4
Space group P4/n (No. 85), 38 atoms in the conventional cell, origin choice 2
Cell: a = 9.788 Å, c = 8.863 Å
Ho ×2 at 0.7500 0.7500 0.3144; neighbours 1 C at 2.25 Å, 5 Sb at 3.15–3.17 Å, 12 Ho at 3.66–4.36 Å
Ho ×8 at 0.8545 0.0461 0.6603; neighbours 1 O at 2.19 Å, 5 Sb at 3.08–3.14 Å, 2 Ho at 4.34–4.36 Å
Ho ×8 at 0.6700 0.9742 0.9962; neighbours 3 O at 2.19–2.30 Å, 1 C at 2.40 Å, 4 Sb at 3.35–3.74 Å, 1 Ho at 3.66 Å
Sb ×2 at 0.7500 0.7500 0.6726; neighbours 9 Ho at 3.08–3.70 Å
Sb ×8 at 0.8472 0.0565 0.3060; neighbours 8 Ho at 3.09–3.74 Å
C ×2 at 0.7500 0.7500 0.0609; neighbours 5 Ho at 2.25–2.40 Å
O ×8 at 0.8716 0.0256 0.9062; neighbours 4 Ho at 2.19–2.30 Å
Volume 424.6 Å³ per formula unit, formation energy −3949 kJ/mol
Same arrangement of atoms: La9CSb5O4

Ho3PbC
Space group Pm-3m (No. 221), 5 atoms in the conventional cell
Cell: a = 4.826 Å
Ho ×3 at 0.0000 0.5000 0.5000; neighbours 2 C at 2.41 Å, 8 Ho at 3.41 Å, 4 Pb at 3.41 Å
Pb ×1 at 0.0000 0.0000 0.0000; neighbours 12 Ho at 3.41 Å
C ×1 at 0.5000 0.5000 0.5000; neighbours 6 Ho at 2.41 Å
Volume 112.4 Å³ per formula unit, formation energy −354 kJ/mol
Same arrangement of atoms: NiFe3N, Lu3SnC, Sr3BiP, TlPd3H

HoRe2SiC
Space group Cmcm (No. 63), 20 atoms in the conventional cell
Cell: a = 3.871 Å, b = 10.875 Å, c = 7.259 Å
Ho ×4 at 0.0000 0.4582 0.2500; neighbours 4 C at 2.69 Å, 3 Si at 3.03–3.09 Å, 10 Re at 3.30–3.39 Å, 4 Ho at 3.74–3.87 Å
Re ×8 at 0.0000 0.1734 0.0609; neighbours 1 C at 1.94 Å, 3 Si at 2.46 Å, 3 Re at 2.70–2.75 Å, 5 Ho at 3.30–3.39 Å
Si ×4 at 0.5000 0.2365 0.2500; neighbours 6 Re at 2.46 Å, 3 Ho at 3.03–3.09 Å
C ×4 at 0.0000 0.0000 0.0000; neighbours 2 Re at 1.94 Å, 4 Ho at 2.69 Å
Volume 76.4 Å³ per formula unit, formation energy −219 kJ/mol